Relaxed crystal structure (calculated, from a machine-learned potential, ±0.05 eV/atom)

### EuIr4B4
Space group P4_2/n (No. 86), 18 atoms in the conventional cell, origin choice 2
Cell: a = 7.613 Å, c = 3.957 Å
Eu ×2 at 0.2500 0.2500 0.7500; neighbours 12 B at 2.89–3.42 Å, 12 Ir at 3.18–3.67 Å, 2 Eu at 3.96 Å
B ×8 at 0.0286 0.9077 0.8570; neighbours 1 B at 1.86 Å, 4 Ir at 2.10–2.15 Å, 3 Eu at 2.89–3.42 Å
Ir ×8 at 0.3613 0.5966 0.3572; neighbours 4 B at 2.10–2.15 Å, 6 Ir at 2.81–2.89 Å, 3 Eu at 3.18–3.67 Å
Volume 114.7 Å³ per formula unit, formation energy -0.440 eV/atom

Relaxed crystal structures (±0.05 eV per atom)

### NaBaPrBiO6
Space group F-43m (No. 216), 40 atoms in the conventional cell
Cell: a = 8.500 Å
Ba ×4 at 0.0000 0.5000 0.5000; neighbours 12 O at 3.01 Å
Na ×4 at 0.0000 0.0000 0.5000; neighbours 12 O at 3.01 Å
Pr ×4 at 0.2500 0.2500 0.2500; neighbours 6 O at 2.18 Å
Bi ×4 at 0.7500 0.7500 0.7500; neighbours 6 O at 2.07 Å
O ×24 at 0.9939 0.2500 0.2500; neighbours 1 Bi at 2.07 Å, 1 Pr at 2.18 Å, 2 Ba at 3.01 Å, 2 Na at 3.01 Å
Volume 153.5 Å³ per formula unit, formation energy -22.45 eV per formula unit

### LiMg14Cu
Space group P-6m2 (No. 187), 16 atoms in the conventional cell
Cell: a = 6.273 Å, c = 10.056 Å
Li ×1 at 0.6667 0.3333 0.5000; neighbours 12 Mg at 3.14 Å
Mg ×3 at 0.6625 0.8312 0.0000; neighbours 10 Mg at 3.05–3.18 Å, 2 Cu at 3.14 Å
Mg ×3 at 0.6700 0.8350 0.5000; neighbours 10 Mg at 3.08–3.18 Å, 2 Li at 3.14 Å
Mg ×6 at 0.8290 0.1710 0.2414; neighbours 1 Cu at 3.00 Å, 10 Mg at 3.05–3.22 Å, 1 Li at 3.14 Å
Mg ×2 at 0.3333 0.6667 0.2531; neighbours 12 Mg at 3.08–3.14 Å
Cu ×1 at 0.6667 0.3333 0.0000; neighbours 12 Mg at 3.00–3.14 Å
Volume 342.7 Å³ per formula unit, formation energy 0.20 eV per formula unit

### Na3DyBr6
Space group P2_1/c (No. 14), 20 atoms in the conventional cell
Cell: a = 7.096 Å, b = 7.643 Å, c = 12.676 Å, β = 122.94 °
Na ×2 at 0.5000 0.5000 0.0000; neighbours 6 Br at 2.85–3.00 Å
Na ×4 at 0.7064 0.0904 0.2409; neighbours 7 Br at 2.95–3.66 Å
Dy ×2 at 0.0000 0.5000 0.5000; neighbours 6 Br at 2.77–2.80 Å
Br ×4 at 0.7545 0.8102 0.4211; neighbours 1 Dy at 2.79 Å, 3 Na at 2.89–3.23 Å
Br ×4 at 0.9060 0.4379 0.2581; neighbours 1 Dy at 2.80 Å, 3 Na at 2.96–3.00 Å
Br ×4 at 0.6103 0.3210 0.4314; neighbours 1 Dy at 2.77 Å, 4 Na at 2.85–3.66 Å
Volume 288.5 Å³ per formula unit, formation energy -19.51 eV per formula unit

### MnH2BPO6
Space group P3_221 (No. 154), 66 atoms in the conventional cell
Cell: a = 7.521 Å, c = 12.870 Å
Mn ×3 at 0.8767 0.0000 0.6667; neighbours 6 O at 2.14–2.21 Å
Mn ×3 at 0.2543 0.2543 0.5000; neighbours 6 O at 2.18–2.21 Å
B ×6 at 0.3085 0.5497 0.8715; neighbours 4 O at 1.45–1.49 Å
P ×6 at 0.3329 0.2460 0.7651; neighbours 4 O at 1.52–1.55 Å
H ×6 at 0.5980 0.3118 0.5951; neighbours 1 O at 0.97 Å
H ×6 at 0.6007 0.6254 0.6014; neighbours 1 O at 0.97 Å
O ×6 at 0.5831 0.3742 0.5319; neighbours 1 H at 0.97 Å, 1 B at 1.46 Å, 1 Mn at 2.21 Å
O ×6 at 0.5958 0.7509 0.6089; neighbours 1 H at 0.97 Å, 1 B at 1.45 Å, 1 Mn at 2.14 Å
O ×6 at 0.2096 0.2249 0.6674; neighbours 1 P at 1.52 Å, 2 Mn at 2.18–2.21 Å
O ×6 at 0.4123 0.4586 0.8154; neighbours 1 B at 1.46 Å, 1 P at 1.54 Å
O ×6 at 0.5296 0.2448 0.7302; neighbours 1 B at 1.49 Å, 1 P at 1.55 Å
O ×6 at 0.2109 0.0784 0.8437; neighbours 1 P at 1.52 Å, 2 Mn at 2.20 Å
Volume 105.1 Å³ per formula unit, formation energy -24.21 eV per formula unit

### LiBi3O5
Space group P2_1/c (No. 14), 36 atoms in the conventional cell
Cell: a = 6.762 Å, b = 10.936 Å, c = 10.042 Å, β = 131.39 °
Li ×4 at 0.0010 0.3759 0.2416; neighbours 5 O at 1.95–2.21 Å
Bi ×4 at 0.5817 0.1642 0.0160; neighbours 6 O at 2.11–2.92 Å
Bi ×4 at 0.9620 0.6517 0.0565; neighbours 5 O at 2.10–2.63 Å
Bi ×4 at 0.3729 0.0595 0.2555; neighbours 3 O at 2.08 Å
O ×4 at 0.7433 0.3737 0.9734; neighbours 1 Li at 2.02 Å, 3 Bi at 2.09–2.69 Å
O ×4 at 0.7200 0.8638 0.9709; neighbours 3 Bi at 2.09–2.63 Å, 1 Li at 2.17 Å
O ×4 at 0.2113 0.2028 0.2925; neighbours 3 Bi at 2.08–2.52 Å, 1 Li at 2.21 Å
O ×4 at 0.1978 0.5211 0.2651; neighbours 1 Li at 1.98 Å, 3 Bi at 2.13–2.92 Å
O ×4 at 0.7627 0.2756 0.2415; neighbours 1 Li at 1.95 Å, 2 Bi at 2.10 Å
Volume 139.3 Å³ per formula unit, formation energy -11.71 eV per formula unit

### Li7V3P8O29
Space group P1 (No. 1), 94 atoms in the conventional cell
Cell: a = 9.600 Å, b = 9.617 Å, c = 13.713 Å, α = 89.64 °, β = 89.83 °, γ = 60.10 °
Li: neighbours 4 to 5 O at 1.82–2.37 Å
V: neighbours 6 O at 1.75–2.04 Å
P: neighbours 4 O at 1.48–1.61 Å
O: neighbours 1 to 2 P at 1.48–1.61 Å, 0 to 3 Li at 1.82–2.37 Å, 0 to 1 V at 1.75–2.04 Å
Volume 548.8 Å³ per formula unit, formation energy -120.87 eV per formula unit